# Relaxed crystal structures (calculated, ±0.05 eV/atom)

Na2PdH2
Space group I4/mmm (No. 139), 10 atoms in the conventional cell
Cell: a = 3.514 Å, c = 11.200 Å
Na ×4; neighbours 5 H at 2.34–2.49 Å
H ×4; neighbours 1 Pd at 1.68 Å, 5 Na at 2.34–2.49 Å
Pd ×2; neighbours 2 H at 1.68 Å
Volume 69.2 Å³ per formula unit, formation energy -0.273 eV/atom

SrH2
Space group Pnma (No. 62), 12 atoms in the conventional cell
Cell: a = 6.304 Å, b = 3.809 Å, c = 7.242 Å
Sr ×4; neighbours 9 H at 2.40–2.78 Å
H ×4; neighbours 5 Sr at 2.56–2.78 Å
H ×4; neighbours 4 Sr at 2.40–2.44 Å
Volume 43.5 Å³ per formula unit, formation energy -0.638 eV/atom

Cr2P3TeO12
Space group C2/c (No. 15), 72 atoms in the conventional cell
Cell: a = 14.663 Å, b = 8.415 Å, c = 8.921 Å, β = 125.63 °
Cr ×8; neighbours 6 O at 1.91–2.08 Å
Te ×4; neighbours 4 O at 2.25 Å
P ×4; neighbours 4 O at 1.50–1.57 Å
P ×8; neighbours 4 O at 1.50–1.58 Å
O ×8; neighbours 1 P at 1.50 Å, 1 Cr at 1.92 Å
O ×8; neighbours 1 P at 1.51 Å, 1 Cr at 1.92 Å
O ×8; neighbours 1 P at 1.57 Å, 1 Cr at 2.08 Å, 1 Te at 2.25 Å
O ×8; neighbours 1 P at 1.50 Å, 1 Cr at 1.91 Å
O ×8; neighbours 1 P at 1.58 Å, 1 Cr at 2.01 Å, 1 Te at 2.25 Å
O ×8; neighbours 1 P at 1.52 Å, 1 Cr at 1.91 Å
Volume 223.7 Å³ per formula unit, formation energy -2.168 eV/atom

BaMoP2O8
Space group C2/m (No. 12), 24 atoms in the conventional cell
Cell: a = 8.125 Å, b = 5.280 Å, c = 7.786 Å, β = 95.10 °
Ba ×2; neighbours 10 O at 2.76–3.13 Å
Mo ×2; neighbours 6 O at 1.94–2.04 Å
P ×4; neighbours 4 O at 1.51–1.54 Å
O ×8; neighbours 1 P at 1.54 Å, 1 Mo at 2.04 Å, 1 Ba at 2.77 Å
O ×4; neighbours 1 P at 1.51 Å, 3 Ba at 2.76–3.13 Å
O ×4; neighbours 1 P at 1.54 Å, 1 Mo at 1.94 Å
Volume 166.3 Å³ per formula unit, formation energy -2.658 eV/atom